# Lowest-energy products of mixtures of solids, 0 K (calculated, machine-learned potential)

RhBr3 + HoBr3: no products of lower energy found
SrCl2 + Ru: no products of lower energy found
SnBr4 + GeBr4: no products of lower energy found
3 GeBr2 + 2 Ac ⟶ 3 Ge + 2 AcBr3   -13.89 ± 0.2 eV
3 CsCl + 2 ScCl3 ⟶ Cs3Sc2Cl9   -1.53 ± 0.1 eV
TcBr4 + 4 Rb ⟶ Tc + 4 RbBr   -13.94 ± 0.18 eV
HoCl3 + Ga: no products of lower energy found
15 CeTe2 + 20 Y ⟶ 15 CeTe + Y8Te3 + 12 YTe   -28.16 ± 1.5 eV

---

SmN + TbN: no products of lower energy found
GdN + Ge3N4: no products of lower energy found
BaO + Cd: no products of lower energy found
RuCl3 + Nd -> Ru + NdCl3   −187 ± 2 kcal/mol
2 CrCl3 + Pb -> 2 CrCl2 + PbCl2   −14 ± 4 kcal/mol
Pm2Se3 + Ru: no products of lower energy found

---

MoO2 + Os: no products of lower energy found
MoF6 + 2 Er = Mo + 2 ErF3   -428 ± 4 kcal/mol
Cs2Te + ZnTe: no products of lower energy found
4 In2S3 + 6 Pu = 5 In + 3 InS + 3 Pu2S3   -504 ± 50 kcal/mol
3 OsBr4 + 4 Sc = 3 Os + 4 ScBr3   -637 ± 9 kcal/mol
3 AgCl + Tb = 3 Ag + TbCl3   -151 ± 3 kcal/mol

---

PaBr5 + Pd: no products of lower energy found

4 GeBr2 + 4 TiBr4 → Ge + 3 GeBr4 + 4 TiBr3
Formation energies (eV): GeBr2 -1.729; TiBr4 -6.280; Ge 0.000; GeBr4 -3.578; TiBr3 -5.598.
ΔE = 1×(0.000) + 3×(-3.578) + 4×(-5.598) − 4×(-1.729) − 4×(-6.280) ≈ -1.09 ± 0.6 eV

LuCl3 + HCl: no products of lower energy found